# Crystal structures (calculated, from a machine-learned potential, ±0.7 kcal/mol per atom)

HoBi2ClO4
Space group P4/mmm (No. 123), 8 atoms in the conventional cell
Cell: a = 3.834 Å, c = 8.817 Å
Ho ×1 at 0.0000 0.0000 0.0000
Bi ×2 at 0.5000 0.5000 0.2811
Cl ×1 at 0.0000 0.0000 0.5000
O ×4 at 0.0000 0.5000 0.1551
Volume 129.6 Å³ per formula unit, formation energy -405 kcal/mol

Bi2TeIClO8
Space group Cc (No. 9), 104 atoms in the conventional cell
Cell: a = 21.943 Å, b = 5.233 Å, c = 15.070 Å, β = 104.45 °
Bi ×4 at 0.9194 0.3670 0.9402
Bi ×4 at 0.9549 0.2982 0.2064
Bi ×4 at 0.7517 0.8616 0.8578
Bi ×4 at 0.7209 0.1856 0.0970
Te ×4 at 0.8592 0.8171 0.0611
Te ×4 at 0.8176 0.3206 0.7334
I ×4 at 0.5933 0.7031 0.9629
I ×4 at 0.5636 0.2513 0.1640
Cl ×4 at 0.6978 0.4233 0.8970
Cl ×4 at 0.9778 0.8914 0.8908
O ×4 at 0.7434 0.1264 0.6959
O ×4 at 0.8412 0.6713 0.9414
O ×4 at 0.8976 0.4785 0.7797
O ×4 at 0.8317 0.1683 0.8510
O ×4 at 0.9111 0.0930 0.0487
O ×4 at 0.9316 0.6009 0.0920
O ×4 at 0.7745 0.6212 0.7485
O ×4 at 0.7836 0.0000 0.0159
O ×4 at 0.8648 0.0522 0.6842
O ×4 at 0.8132 0.4517 0.6101
O ×4 at 0.6579 0.9293 0.9912
O ×4 at 0.5344 0.0773 0.2526
O ×4 at 0.6186 0.4672 0.0513
O ×4 at 0.6462 0.1776 0.2057
O ×4 at 0.5373 0.8727 0.0106
O ×4 at 0.5558 0.5644 0.2079
Volume 209.5 Å³ per formula unit, formation energy -288 kcal/mol

Rb2InBiCl6
Space group Fm-3m (No. 225), 40 atoms in the conventional cell
Cell: a = 11.094 Å
Rb ×8 at 0.2500 0.2500 0.7500
In ×4 at 0.0000 0.0000 0.5000
Bi ×4 at 0.0000 0.0000 0.0000
Cl ×24 at 0.7429 0.0000 0.5000
Volume 341.4 Å³ per formula unit, formation energy -341 kcal/mol

K2NaBiCl6
Space group Fm-3m (No. 225), 40 atoms in the conventional cell
Cell: a = 10.624 Å
K ×8 at 0.7500 0.7500 0.7500
Na ×4 at 0.5000 0.0000 0.0000
Bi ×4 at 0.5000 0.0000 0.5000
Cl ×24 at 0.2506 0.5000 0.5000
Volume 299.8 Å³ per formula unit, formation energy -392 kcal/mol